Relaxed crystal structures (computed, from a machine-learned potential, ±1.2 kcal/mol per atom)

### MgCo2O4
Space group Cm (No. 8), 84 atoms in the conventional cell
Cell: a = 9.972 Å, b = 5.746 Å, c = 14.065 Å, β = 90.31 °
Mg ×2 at 0.1648 0.0000 0.9587; neighbours 4 O at 1.92–2.02 Å
Mg ×2 at 0.3380 0.5000 0.6688; neighbours 6 O at 2.01–2.05 Å
Mg ×2 at 0.1704 0.5000 0.8354; neighbours 6 O at 1.98–2.04 Å
Mg ×2 at 0.1717 0.0000 0.3327; neighbours 6 O at 2.01–2.05 Å
Mg ×2 at 0.0048 0.0000 0.5006; neighbours 6 O at 2.01–2.04 Å
Mg ×2 at 0.3383 0.0000 0.1656; neighbours 6 O at 2.00–2.03 Å
Co ×4 at 0.4225 0.2475 0.8350; neighbours 6 O at 1.88–1.94 Å
Co ×2 at 0.4988 0.0000 0.6226; neighbours 4 O at 1.83–1.92 Å
Co ×2 at 0.0047 0.5000 0.9989; neighbours 6 O at 1.87–1.95 Å
Co ×4 at 0.2548 0.7500 0.5005; neighbours 6 O at 1.90–1.94 Å
Co ×2 at 0.3325 0.5000 0.2897; neighbours 4 O at 1.83–1.92 Å
Co ×4 at 0.0879 0.2502 0.1662; neighbours 6 O at 1.90–1.94 Å
Co ×2 at 0.1772 0.0000 0.7118; neighbours 4 O at 1.83–1.92 Å
Co ×2 at 0.0107 0.5000 0.3776; neighbours 4 O at 1.83–1.93 Å
Co ×2 at 0.3438 0.5000 0.0423; neighbours 4 O at 1.88–1.97 Å
O ×4 at 0.0728 0.7257 0.9159; neighbours 2 Co at 1.87 Å, 2 Mg at 1.92–1.98 Å
O ×2 at 0.4961 0.0000 0.7582; neighbours 3 Co at 1.91–1.93 Å, 1 Mg at 2.04 Å
O ×2 at 0.3560 0.0000 0.9129; neighbours 3 Co at 1.91 Å, 1 Mg at 2.02 Å
O ×4 at 0.4105 0.7409 0.5790; neighbours 2 Co at 1.83–1.90 Å, 2 Mg at 2.01 Å
O ×2 at 0.4982 0.5000 0.7606; neighbours 3 Co at 1.92–1.94 Å, 1 Mg at 2.05 Å
O ×2 at 0.3294 0.5000 0.4256; neighbours 3 Co at 1.91–1.93 Å, 1 Mg at 2.04 Å
O ×4 at 0.2645 0.7427 0.7577; neighbours 2 Co at 1.83–1.91 Å, 2 Mg at 2.01 Å
O ×2 at 0.3485 0.5000 0.9081; neighbours 3 Co at 1.89–1.93 Å, 1 Mg at 2.04 Å
O ×2 at 0.1796 0.5000 0.5756; neighbours 3 Co at 1.92 Å, 1 Mg at 2.05 Å
O ×4 at 0.2445 0.2434 0.2437; neighbours 2 Co at 1.83–1.90 Å, 2 Mg at 2.01 Å
O ×2 at 0.3301 0.0000 0.4253; neighbours 3 Co at 1.93 Å, 1 Mg at 2.04 Å
O ×4 at 0.0988 0.2412 0.4219; neighbours 2 Co at 1.83–1.90 Å, 2 Mg at 2.01 Å
O ×2 at 0.1630 0.0000 0.0964; neighbours 2 Co at 1.90 Å, 2 Mg at 1.94–2.00 Å
O ×2 at 0.1802 0.0000 0.5755; neighbours 3 Co at 1.92 Å, 1 Mg at 2.04 Å
O ×2 at 0.0116 0.0000 0.2408; neighbours 3 Co at 1.92–1.94 Å, 1 Mg at 2.05 Å
O ×2 at 0.1564 0.5000 0.0869; neighbours 4 Co at 1.94–1.97 Å
O ×4 at 0.4358 0.2325 0.0834; neighbours 3 Co at 1.88–1.92 Å, 1 Mg at 2.02 Å
O ×2 at 0.0120 0.5000 0.2416; neighbours 3 Co at 1.91–1.94 Å, 1 Mg at 2.03 Å
Volume 67.2 Å³ per formula unit, formation energy -284 kcal/mol

---

### Hf9Re4P
Space group P6_3/mmc (No. 194), 28 atoms in the conventional cell
Cell: a = 8.509 Å, c = 8.562 Å
Hf ×12 at 0.8042 0.6084 0.9502; neighbours 1 P at 2.65 Å, 4 Re at 2.86–3.04 Å, 9 Hf at 3.01–3.51 Å
Hf ×6 at 0.4593 0.9187 0.7500; neighbours 2 Re at 2.87 Å, 1 P at 3.06 Å, 10 Hf at 3.19–3.22 Å
Re ×6 at 0.1094 0.2189 0.7500; neighbours 4 Re at 2.68–2.79 Å, 8 Hf at 2.86–3.04 Å
Re ×2 at 0.0000 0.0000 0.0000; neighbours 6 Re at 2.68 Å, 6 Hf at 2.92 Å
P ×2 at 0.6667 0.3333 0.7500; neighbours 9 Hf at 2.65–3.06 Å
Volume 268.4 Å³ per formula unit, formation energy -155 kcal/mol